# Crystal structures (computed, machine-learned potential, ±0.05 eV per atom)

V2H17C4As3N8O17
Space group P-1 (No. 2), 102 atoms in the conventional cell
Cell: a = 8.350 Å, b = 10.962 Å, c = 12.401 Å, α = 83.42 °, β = 83.37 °, γ = 69.51 °
V ×2; neighbours 6 O at 1.60–2.30 Å
V ×2; neighbours 6 O at 1.57–2.34 Å
As ×2; neighbours 4 O at 1.65–1.72 Å
As ×2; neighbours 4 O at 1.66–1.72 Å
As ×2; neighbours 4 O at 1.66–1.72 Å
H ×2; neighbours 1 O at 1.00 Å
H ×2; neighbours 1 O at 1.01 Å
H ×2; neighbours 1 O at 1.00 Å
H ×2; neighbours 1 N at 1.01 Å
H ×2; neighbours 1 N at 1.02 Å
H ×2; neighbours 1 N at 1.01 Å
H ×2; neighbours 1 N at 1.01 Å
H ×2; neighbours 1 N at 1.01 Å
H ×2; neighbours 1 N at 1.02 Å
H ×2; neighbours 1 N at 1.01 Å
H ×2; neighbours 1 N at 1.01 Å
H ×2; neighbours 1 N at 1.01 Å
H ×2; neighbours 1 N at 1.01 Å
H ×2; neighbours 1 N at 1.01 Å
H ×2; neighbours 1 N at 1.03 Å
H ×2; neighbours 1 N at 1.01 Å
H ×2; neighbours 1 N at 1.01 Å
C ×2; neighbours 3 N at 1.32–1.36 Å
C ×2; neighbours 1 O at 1.23 Å, 2 N at 1.33–1.40 Å
C ×2; neighbours 3 N at 1.31–1.36 Å
C ×2; neighbours 1 O at 1.23 Å, 2 N at 1.34–1.39 Å
N ×2; neighbours 1 H at 1.01 Å, 2 C at 1.36–1.40 Å
N ×2; neighbours 2 H at 1.01 Å, 1 C at 1.33 Å
N ×2; neighbours 2 H at 1.01 Å, 1 C at 1.32 Å
N ×2; neighbours 2 H at 1.01 Å, 1 C at 1.32 Å
N ×2; neighbours 2 H at 1.01 Å, 1 C at 1.31 Å
N ×2; neighbours 2 H at 1.01 Å, 1 C at 1.33 Å
N ×2; neighbours 1 H at 1.03 Å, 2 C at 1.36–1.39 Å
N ×2; neighbours 2 H at 1.01 Å, 1 C at 1.34 Å
O ×2; neighbours 1 As at 1.68 Å, 1 V at 1.93 Å
O ×2; neighbours 1 V at 1.57 Å
O ×2; neighbours 1 As at 1.68 Å, 1 V at 1.95 Å
O ×2; neighbours 1 As at 1.70 Å, 1 V at 1.91 Å
O ×2; neighbours 2 V at 1.74–1.88 Å
O ×2; neighbours 1 H at 1.00 Å, 1 As at 1.72 Å
O ×2; neighbours 1 V at 1.60 Å
O ×2; neighbours 1 As at 1.66 Å, 2 V at 2.30–2.34 Å
O ×2; neighbours 1 As at 1.69 Å, 1 V at 1.90 Å
O ×2; neighbours 1 As at 1.68 Å, 1 V at 1.98 Å
O ×2; neighbours 1 As at 1.65 Å
O ×2; neighbours 1 As at 1.68 Å, 1 V at 1.97 Å
O ×2; neighbours 1 H at 1.01 Å, 1 As at 1.72 Å
O ×2; neighbours 1 H at 1.00 Å, 1 As at 1.72 Å
O ×2; neighbours 1 As at 1.66 Å
O ×2; neighbours 1 C at 1.23 Å
O ×2; neighbours 1 C at 1.23 Å
Volume 526.4 Å³ per formula unit, formation energy -49.76 eV per formula unit

RbH24C8As7N3
Space group P2_1/c (No. 14), 172 atoms in the conventional cell
Cell: a = 12.553 Å, b = 9.236 Å, c = 18.974 Å, β = 104.33 °
Rb ×4; neighbours 9 As at 3.51–3.95 Å, 1 Rb at 4.71 Å
As ×4; neighbours 3 As at 2.38–2.50 Å, 2 Rb at 3.62–3.71 Å
As ×4; neighbours 3 As at 2.44–2.59 Å, 1 Rb at 3.95 Å
As ×4; neighbours 3 As at 2.40–2.50 Å, 2 Rb at 3.54–3.69 Å
As ×4; neighbours 3 As at 2.38–2.61 Å, 1 Rb at 3.59 Å
As ×4; neighbours 2 As at 2.39 Å, 1 Rb at 3.53 Å
As ×4; neighbours 1 N at 1.70 Å, 2 As at 2.59 Å
As ×4; neighbours 2 As at 2.38 Å, 2 Rb at 3.51–3.52 Å
H ×4; neighbours 1 C at 1.09 Å
H ×4; neighbours 1 C at 1.09 Å
H ×4; neighbours 1 C at 1.09 Å
H ×4; neighbours 1 C at 1.09 Å
H ×4; neighbours 1 C at 1.09 Å
H ×4; neighbours 1 C at 1.09 Å
H ×4; neighbours 1 C at 1.09 Å
H ×4; neighbours 1 C at 1.09 Å
H ×4; neighbours 1 C at 1.09 Å
H ×4; neighbours 1 C at 1.09 Å
H ×4; neighbours 1 C at 1.09 Å
H ×4; neighbours 1 C at 1.09 Å
H ×4; neighbours 1 C at 1.09 Å
H ×4; neighbours 1 C at 1.09 Å
H ×4; neighbours 1 C at 1.09 Å
H ×4; neighbours 1 C at 1.09 Å
H ×4; neighbours 1 C at 1.09 Å
H ×4; neighbours 1 C at 1.09 Å
H ×4; neighbours 1 C at 1.09 Å
H ×4; neighbours 1 C at 1.09 Å
H ×4; neighbours 1 C at 1.09 Å
H ×4; neighbours 1 C at 1.09 Å
H ×4; neighbours 1 C at 1.09 Å
H ×4; neighbours 1 C at 1.09 Å
C ×4; neighbours 3 H at 1.09 Å, 1 N at 1.49 Å
C ×4; neighbours 3 H at 1.09 Å, 1 N at 1.49 Å
C ×4; neighbours 3 H at 1.09 Å, 1 N at 1.49 Å
C ×4; neighbours 3 H at 1.09 Å, 1 N at 1.49 Å
C ×4; neighbours 3 H at 1.09 Å, 1 N at 1.48 Å
C ×4; neighbours 3 H at 1.09 Å, 1 N at 1.49 Å
C ×4; neighbours 3 H at 1.09 Å, 1 N at 1.49 Å
C ×4; neighbours 3 H at 1.09 Å, 1 N at 1.49 Å
N ×4; neighbours 4 C at 1.49 Å
N ×4; neighbours 4 C at 1.48 Å
N ×4; neighbours 1 As at 1.70 Å
Volume 532.8 Å³ per formula unit, formation energy -1.95 eV per formula unit

C8H24As4N2S7
Space group P2_1/c (No. 14), 180 atoms in the conventional cell
Cell: a = 9.661 Å, b = 16.529 Å, c = 15.920 Å, β = 118.99 °
As ×4; neighbours 3 S at 2.24–2.30 Å
As ×4; neighbours 3 S at 2.16–2.32 Å
As ×4; neighbours 3 S at 2.14–2.34 Å
As ×4; neighbours 3 S at 2.26–2.28 Å
H ×4; neighbours 1 C at 1.09 Å
H ×4; neighbours 1 C at 1.09 Å
H ×4; neighbours 1 C at 1.09 Å
H ×4; neighbours 1 C at 1.09 Å
H ×4; neighbours 1 C at 1.09 Å
H ×4; neighbours 1 C at 1.09 Å
H ×4; neighbours 1 C at 1.09 Å
H ×4; neighbours 1 C at 1.09 Å
H ×4; neighbours 1 C at 1.09 Å
H ×4; neighbours 1 C at 1.09 Å
H ×4; neighbours 1 C at 1.09 Å
H ×4; neighbours 1 C at 1.09 Å
H ×4; neighbours 1 C at 1.09 Å
H ×4; neighbours 1 C at 1.09 Å
H ×4; neighbours 1 C at 1.09 Å
H ×4; neighbours 1 C at 1.09 Å
H ×4; neighbours 1 C at 1.09 Å
H ×4; neighbours 1 C at 1.09 Å
H ×4; neighbours 1 C at 1.09 Å
H ×4; neighbours 1 C at 1.09 Å
H ×4; neighbours 1 C at 1.09 Å
H ×4; neighbours 1 C at 1.09 Å
H ×4; neighbours 1 C at 1.09 Å
H ×4; neighbours 1 C at 1.09 Å
C ×4; neighbours 3 H at 1.09 Å, 1 N at 1.49 Å
C ×4; neighbours 3 H at 1.09 Å, 1 N at 1.49 Å
C ×4; neighbours 3 H at 1.09 Å, 1 N at 1.49 Å
C ×4; neighbours 3 H at 1.09 Å, 1 N at 1.49 Å
C ×4; neighbours 3 H at 1.09 Å, 1 N at 1.49 Å
C ×4; neighbours 3 H at 1.09 Å, 1 N at 1.49 Å
C ×4; neighbours 3 H at 1.09 Å, 1 N at 1.49 Å
C ×4; neighbours 3 H at 1.09 Å, 1 N at 1.49 Å
S ×4; neighbours 2 As at 2.28 Å
S ×4; neighbours 2 As at 2.26–2.32 Å
S ×4; neighbours 1 As at 2.14 Å
S ×4; neighbours 2 As at 2.27–2.31 Å
S ×4; neighbours 2 As at 2.24–2.30 Å
S ×4; neighbours 1 As at 2.16 Å
S ×4; neighbours 2 As at 2.26–2.34 Å
N ×4; neighbours 4 C at 1.49 Å
N ×4; neighbours 4 C at 1.49 Å
Volume 555.9 Å³ per formula unit, formation energy -7.55 eV per formula unit

CH6As2O6
Space group Aea2 (No. 41), 60 atoms in the conventional cell
Cell: a = 7.027 Å, b = 12.419 Å, c = 7.320 Å
As ×8; neighbours 3 O at 1.64–1.71 Å, 1 C at 1.90 Å
H ×8; neighbours 1 O at 1.00 Å
H ×8; neighbours 1 O at 1.00 Å
H ×8; neighbours 1 C at 1.09 Å
C ×4; neighbours 2 H at 1.09 Å, 2 As at 1.90 Å
O ×8; neighbours 1 H at 1.00 Å, 1 As at 1.71 Å
O ×8; neighbours 1 H at 1.00 Å, 1 As at 1.71 Å
O ×8; neighbours 1 As at 1.64 Å
Volume 159.7 Å³ per formula unit, formation energy -14.44 eV per formula unit

C3H6As4O3
Space group P-1 (No. 2), 64 atoms in the conventional cell
Cell: a = 7.293 Å, b = 11.308 Å, c = 11.427 Å, α = 119.18 °, β = 90.89 °, γ = 91.91 °
As ×2; neighbours 1 O at 1.81 Å, 2 C at 1.95 Å
As ×2; neighbours 2 O at 1.80 Å, 1 C at 1.96 Å
As ×2; neighbours 2 O at 1.79 Å, 1 C at 1.96 Å
As ×2; neighbours 1 O at 1.81 Å, 2 C at 1.96 Å
As ×2; neighbours 1 O at 1.82 Å, 2 C at 1.96 Å
As ×2; neighbours 2 O at 1.78–1.80 Å, 1 C at 1.95 Å
As ×2; neighbours 2 O at 1.79 Å, 1 C at 1.96 Å
As ×2; neighbours 1 O at 1.81 Å, 2 C at 1.95 Å
H ×2; neighbours 1 C at 1.09 Å
H ×2; neighbours 1 C at 1.09 Å
H ×2; neighbours 1 C at 1.09 Å
H ×2; neighbours 1 C at 1.09 Å
H ×2; neighbours 1 C at 1.09 Å
H ×2; neighbours 1 C at 1.09 Å
H ×2; neighbours 1 C at 1.09 Å
H ×2; neighbours 1 C at 1.09 Å
H ×2; neighbours 1 C at 1.09 Å
H ×2; neighbours 1 C at 1.09 Å
H ×2; neighbours 1 C at 1.09 Å
H ×2; neighbours 1 C at 1.09 Å
C ×2; neighbours 2 H at 1.09 Å, 2 As at 1.95 Å
C ×2; neighbours 2 H at 1.09 Å, 2 As at 1.96 Å
C ×2; neighbours 2 H at 1.09 Å, 2 As at 1.96 Å
C ×2; neighbours 2 H at 1.09 Å, 2 As at 1.96 Å
C ×2; neighbours 2 H at 1.09 Å, 2 As at 1.95 Å
C ×2; neighbours 2 H at 1.09 Å, 2 As at 1.96 Å
O ×2; neighbours 2 As at 1.80 Å
O ×2; neighbours 2 As at 1.79 Å
O ×2; neighbours 2 As at 1.80 Å
O ×2; neighbours 2 As at 1.78–1.82 Å
O ×2; neighbours 2 As at 1.79 Å
O ×2; neighbours 2 As at 1.79–1.81 Å
Volume 205.4 Å³ per formula unit, formation energy -5.95 eV per formula unit

C6H18AsO6P3S6
Space group P-1 (No. 2), 80 atoms in the conventional cell
Cell: a = 8.223 Å, b = 8.846 Å, c = 14.352 Å, α = 78.33 °, β = 78.11 °, γ = 87.11 °
As ×2; neighbours 3 S at 2.31–2.33 Å
P ×2; neighbours 2 O at 1.57 Å, 2 S at 1.95–2.06 Å
P ×2; neighbours 2 O at 1.57 Å, 2 S at 1.93–2.06 Å
P ×2; neighbours 2 O at 1.57 Å, 2 S at 1.94–2.06 Å
H ×2; neighbours 1 C at 1.09 Å
H ×2; neighbours 1 C at 1.09 Å
H ×2; neighbours 1 C at 1.09 Å
H ×2; neighbours 1 C at 1.09 Å
H ×2; neighbours 1 C at 1.09 Å
H ×2; neighbours 1 C at 1.09 Å
H ×2; neighbours 1 C at 1.09 Å
H ×2; neighbours 1 C at 1.09 Å
H ×2; neighbours 1 C at 1.09 Å
H ×2; neighbours 1 C at 1.09 Å
H ×2; neighbours 1 C at 1.09 Å
H ×2; neighbours 1 C at 1.09 Å
H ×2; neighbours 1 C at 1.09 Å
H ×2; neighbours 1 C at 1.08 Å
H ×2; neighbours 1 C at 1.09 Å
H ×2; neighbours 1 C at 1.09 Å
H ×2; neighbours 1 C at 1.09 Å
H ×2; neighbours 1 C at 1.09 Å
C ×2; neighbours 3 H at 1.09 Å, 1 O at 1.44 Å
C ×2; neighbours 3 H at 1.09 Å, 1 O at 1.44 Å
C ×2; neighbours 3 H at 1.08 Å, 1 O at 1.45 Å
C ×2; neighbours 3 H at 1.09 Å, 1 O at 1.44 Å
C ×2; neighbours 3 H at 1.09 Å, 1 O at 1.44 Å
C ×2; neighbours 3 H at 1.09 Å, 1 O at 1.44 Å
S ×2; neighbours 1 P at 2.06 Å, 1 As at 2.31 Å
S ×2; neighbours 1 P at 2.06 Å, 1 As at 2.33 Å
S ×2; neighbours 1 P at 1.93 Å
S ×2; neighbours 1 P at 1.95 Å
S ×2; neighbours 1 P at 1.94 Å
S ×2; neighbours 1 P at 2.06 Å, 1 As at 2.33 Å
O ×2; neighbours 1 C at 1.44 Å, 1 P at 1.57 Å
O ×2; neighbours 1 C at 1.44 Å, 1 P at 1.58 Å
O ×2; neighbours 1 C at 1.45 Å, 1 P at 1.58 Å
O ×2; neighbours 1 C at 1.44 Å, 1 P at 1.58 Å
O ×2; neighbours 1 C at 1.44 Å, 1 P at 1.57 Å
O ×2; neighbours 1 C at 1.44 Å, 1 P at 1.57 Å
Volume 500.2 Å³ per formula unit, formation energy -21.55 eV per formula unit